# Crystal structure (computed, from a machine-learned potential, ±0.7 kcal/mol per atom)

BaFeO2F
Space group P4/mmm (No. 123), 5 atoms in the conventional cell
Cell: a = 3.963 Å, c = 4.130 Å
Ba ×1 at 0.0000 0.0000 0.0000; neighbours 4 F at 2.80 Å, 8 O at 2.86 Å
Fe ×1 at 0.5000 0.5000 0.5000; neighbours 4 O at 1.98 Å, 2 F at 2.07 Å
O ×2 at 0.5000 0.0000 0.5000; neighbours 2 Fe at 1.98 Å, 4 Ba at 2.86 Å
F ×1 at 0.5000 0.5000 0.0000; neighbours 2 Fe at 2.07 Å, 4 Ba at 2.80 Å
Volume 64.9 Å³ per formula unit, formation energy -309 kcal/mol
Same arrangement of atoms: KNbO2F